Crystal structure (computed, from a machine-learned potential, ±5 kJ/mol per atom)

### MgH10CO8
Space group P2_1/c (No. 14), 80 atoms in the conventional cell
Cell: a = 7.230 Å, b = 7.575 Å, c = 12.433 Å, β = 101.83 °
Mg ×2 at 0.0000 0.5000 0.0000; neighbours 6 O at 2.02–2.11 Å
Mg ×2 at 0.5000 0.5000 0.5000; neighbours 6 O at 2.07–2.09 Å
H ×4 at 0.3596 0.6244 0.6444; neighbours 1 O at 1.00 Å
H ×4 at 0.7415 0.5602 0.3593; neighbours 1 O at 0.99 Å
H ×4 at 0.4419 0.7158 0.3325; neighbours 1 O at 0.99 Å
H ×4 at 0.6989 0.2096 0.5989; neighbours 1 O at 0.97 Å
H ×4 at 0.0880 0.6584 0.5544; neighbours 1 O at 0.97 Å
H ×4 at 0.8814 0.6972 0.5739; neighbours 1 O at 0.99 Å
H ×4 at 0.9735 0.6668 0.8100; neighbours 1 O at 0.99 Å
H ×4 at 0.9031 0.5064 0.1959; neighbours 1 O at 0.98 Å
H ×4 at 0.3740 0.3947 0.0588; neighbours 1 O at 0.97 Å
H ×4 at 0.3585 0.5726 0.1178; neighbours 1 O at 0.98 Å
C ×4 at 0.6579 0.7523 0.1944; neighbours 3 O at 1.28 Å
O ×4 at 0.4888 0.7210 0.2090; neighbours 1 C at 1.29 Å
O ×4 at 0.6817 0.8506 0.1146; neighbours 1 C at 1.28 Å, 1 Mg at 2.07 Å
O ×4 at 0.8003 0.6837 0.2594; neighbours 1 C at 1.28 Å
O ×4 at 0.2940 0.5330 0.5926; neighbours 2 H at 0.99 Å, 1 Mg at 2.08 Å
O ×4 at 0.4217 0.7296 0.4086; neighbours 2 H at 0.97–0.99 Å, 1 Mg at 2.09 Å
O ×4 at 0.9855 0.7558 0.0421; neighbours 2 H at 0.97 Å, 1 Mg at 2.02 Å
O ×4 at 0.0699 0.5877 0.8525; neighbours 2 H at 0.98 Å, 1 Mg at 2.11 Å
O ×4 at 0.2878 0.4913 0.0633; neighbours 2 H at 0.97 Å, 1 Mg at 2.07 Å
Volume 166.6 Å³ per formula unit, formation energy -2732 kJ/mol